Relaxed crystal structure (computed, machine-learned potential, ±0.03 eV/atom)

### Ba2Cu2P2Te2O13
Space group C2/c (No. 15), 84 atoms in the conventional cell
Cell: a = 17.607 Å, b = 7.234 Å, c = 9.160 Å, β = 100.20 °
Ba ×8 at 0.3558 0.1322 0.8926; neighbours 12 O at 2.68–3.52 Å
Cu ×4 at 0.5000 0.1903 0.2500; neighbours 4 O at 1.93 Å
Cu ×4 at 0.2500 0.2500 0.5000; neighbours 4 O at 1.91–1.98 Å
Te ×8 at 0.4417 0.3454 0.5722; neighbours 4 O at 1.85–2.41 Å
P ×8 at 0.3364 0.3362 0.2315; neighbours 4 O at 1.52–1.55 Å
O ×8 at 0.3856 0.4762 0.3359; neighbours 1 P at 1.55 Å, 1 Te at 2.41 Å, 1 Ba at 2.94 Å
O ×8 at 0.2689 0.2608 0.3008; neighbours 1 P at 1.54 Å, 1 Cu at 1.91 Å, 2 Ba at 2.68–3.27 Å
O ×8 at 0.3032 0.4184 0.0812; neighbours 1 P at 1.52 Å, 2 Ba at 2.87–2.95 Å
O ×8 at 0.3595 0.1855 0.5702; neighbours 1 Te at 1.85 Å, 1 Cu at 1.98 Å, 2 Ba at 2.81–2.99 Å
O ×8 at 0.3888 0.1691 0.2105; neighbours 1 P at 1.55 Å, 1 Cu at 1.93 Å, 2 Ba at 2.87 Å
O ×4 at 0.0000 0.7144 0.7500; neighbours 2 Te at 2.00 Å, 2 Ba at 3.11 Å
O ×8 at 0.0004 0.7083 0.4610; neighbours 1 Te at 1.86 Å, 1 Cu at 1.94 Å, 2 Ba at 2.70–3.52 Å
Volume 287.0 Å³ per formula unit, formation energy -2.154 eV/atom

* * *

Relaxed crystal structures (±0.05 eV/atom)

### SrCa7Mn5Ti3O22
Space group P1 (No. 1), 38 atoms in the conventional cell
Cell: a = 7.595 Å, b = 7.617 Å, c = 7.661 Å, α = 89.25 °, β = 89.97 °, γ = 89.60 °
Sr ×1 at 0.2588 0.2422 0.7274; neighbours 10 O at 2.42–3.25 Å
Ca ×1 at 0.2875 0.2673 0.2547; neighbours 8 O at 2.35–2.75 Å
Ca ×1 at 0.7393 0.2587 0.7422; neighbours 8 O at 2.34–2.85 Å
Ca ×1 at 0.7528 0.2854 0.2558; neighbours 10 O at 2.39–3.05 Å
Ca ×1 at 0.2490 0.7310 0.7686; neighbours 9 O at 2.23–3.12 Å
Ca ×1 at 0.2719 0.7282 0.2732; neighbours 9 O at 2.37–3.13 Å
Ca ×1 at 0.7403 0.7776 0.7393; neighbours 9 O at 2.32–3.06 Å
Ca ×1 at 0.7379 0.7563 0.2209; neighbours 9 O at 2.33–2.96 Å
Ti ×1 at 0.0069 0.0060 0.0250; neighbours 5 O at 1.81–2.10 Å
Ti ×1 at 0.0024 0.9894 0.4754; neighbours 5 O at 1.80–2.00 Å
Ti ×1 at 0.9952 0.5054 0.0046; neighbours 6 O at 1.82–2.13 Å
Mn ×1 at 0.4957 0.0006 0.9792; neighbours 6 O at 1.92–2.22 Å
Mn ×1 at 0.5018 0.9977 0.4869; neighbours 6 O at 1.86–2.01 Å
Mn ×1 at 0.9908 0.5051 0.5202; neighbours 6 O at 1.89–2.26 Å
Mn ×1 at 0.5023 0.5012 0.0052; neighbours 5 O at 1.89–1.93 Å
Mn ×1 at 0.5044 0.5083 0.4998; neighbours 5 O at 1.87–1.96 Å
O ×1 at 0.0224 0.9154 0.2484; neighbours 2 Ti at 1.84 Å, 2 Ca at 2.37–2.50 Å
O ×1 at 0.5257 0.0292 0.7260; neighbours 2 Mn at 1.86–1.96 Å, 3 Ca at 2.40–3.12 Å, 1 Sr at 2.59 Å
O ×1 at 0.4776 0.9692 0.2282; neighbours 2 Mn at 1.92–2.01 Å, 3 Ca at 2.44–2.69 Å
O ×1 at 0.0305 0.4638 0.7681; neighbours 1 Ti at 1.86 Å, 1 Mn at 1.94 Å, 1 Sr at 2.43 Å, 2 Ca at 2.64–2.73 Å
O ×1 at 0.9552 0.5329 0.2776; neighbours 1 Mn at 1.89 Å, 1 Ti at 2.13 Å, 3 Ca at 2.40–2.84 Å
O ×1 at 0.5345 0.5304 0.2529; neighbours 2 Mn at 1.91–1.93 Å, 4 Ca at 2.33–2.75 Å
O ×1 at 0.0307 0.2421 0.0860; neighbours 2 Ti at 1.87–2.11 Å, 2 Ca at 2.35–2.50 Å, 1 Sr at 3.25 Å
O ×1 at 0.9578 0.2195 0.5308; neighbours 1 Ti at 1.84 Å, 1 Mn at 2.19 Å, 2 Ca at 2.34–2.66 Å, 1 Sr at 2.75 Å
O ×1 at 0.4655 0.2530 0.9958; neighbours 2 Mn at 1.92–1.94 Å, 3 Ca at 2.40–2.97 Å, 1 Sr at 2.59 Å
O ×1 at 0.5294 0.2532 0.4727; neighbours 2 Mn at 1.96 Å, 3 Ca at 2.39–2.61 Å, 1 Sr at 2.83 Å
O ×1 at 0.9587 0.7401 0.9754; neighbours 2 Ti at 1.82–2.10 Å, 3 Ca at 2.47–2.71 Å
O ×1 at 0.0143 0.7887 0.6010; neighbours 1 Ti at 1.80 Å, 2 Ca at 2.24–2.34 Å, 1 Mn at 2.26 Å
O ×1 at 0.5242 0.7470 0.9507; neighbours 2 Mn at 1.92–1.96 Å, 4 Ca at 2.32–3.13 Å
O ×1 at 0.4604 0.7514 0.5357; neighbours 2 Mn at 1.90–1.94 Å, 3 Ca at 2.40–2.65 Å
O ×1 at 0.2128 0.9840 0.9089; neighbours 1 Ti at 1.81 Å, 1 Mn at 2.22 Å, 1 Ca at 2.23 Å, 1 Sr at 2.42 Å
O ×1 at 0.2524 0.0339 0.4828; neighbours 1 Mn at 1.91 Å, 1 Ti at 1.93 Å, 1 Sr at 2.47 Å, 2 Ca at 2.49–2.85 Å
O ×1 at 0.7812 0.0329 0.9512; neighbours 1 Ti at 1.81 Å, 1 Mn at 2.19 Å, 4 Ca at 2.35–3.05 Å
O ×1 at 0.7426 0.9571 0.4578; neighbours 1 Mn at 1.87 Å, 1 Ti at 2.00 Å, 3 Ca at 2.39–2.92 Å
O ×1 at 0.2542 0.5341 0.0305; neighbours 1 Mn at 1.91 Å, 1 Ti at 1.99 Å, 3 Ca at 2.40–2.65 Å, 1 Sr at 3.24 Å
O ×1 at 0.2488 0.4840 0.4864; neighbours 2 Mn at 1.95–1.98 Å, 3 Ca at 2.46–2.89 Å, 1 Sr at 2.59 Å
O ×1 at 0.7460 0.4550 0.9811; neighbours 1 Mn at 1.89 Å, 1 Ti at 1.94 Å, 4 Ca at 2.38–3.06 Å
O ×1 at 0.7379 0.5223 0.5738; neighbours 2 Mn at 1.87–1.97 Å, 3 Ca at 2.34–3.05 Å
Volume 443.2 Å³ per formula unit, formation energy -2.873 eV/atom

### LiRh2In
Space group Fm-3m (No. 225), 16 atoms in the conventional cell
Cell: a = 6.128 Å
Li ×4 at 0.5000 0.0000 0.5000; neighbours 8 Rh at 2.65 Å, 6 In at 3.06 Å
In ×4 at 0.0000 0.0000 0.5000; neighbours 8 Rh at 2.65 Å, 6 Li at 3.06 Å
Rh ×8 at 0.2500 0.7500 0.7500; neighbours 4 In at 2.65 Å, 4 Li at 2.65 Å, 6 Rh at 3.06 Å
Volume 57.5 Å³ per formula unit, formation energy -0.317 eV/atom

### CaFeSO
Space group P6_3mc (No. 186), 8 atoms in the conventional cell
Cell: a = 3.740 Å, c = 11.441 Å
Ca ×2 at 0.6667 0.3333 0.2946; neighbours 3 O at 2.31 Å, 3 S at 2.95 Å
Fe ×2 at 0.0000 0.0000 0.5609; neighbours 1 O at 1.87 Å, 3 S at 2.40 Å
S ×2 at 0.3333 0.6667 0.4696; neighbours 3 Fe at 2.40 Å, 3 Ca at 2.95 Å
O ×2 at 0.0000 0.0000 0.7239; neighbours 1 Fe at 1.87 Å, 3 Ca at 2.31 Å
Volume 69.3 Å³ per formula unit, formation energy -1.924 eV/atom